# Mixtures of solids and their lowest-energy products at 0 K (calculated)

La2Te3 + Ti: no products of lower energy found

2 WBr6 + 3 Zr → 2 W + 3 ZrBr4
Formation energies (kJ/mol): WBr6 -297.2; Zr 0.0; W 0.0; ZrBr4 -696.9.
ΔE = 2×(0.0) + 3×(-696.9) − 2×(-297.2) − 3×(0.0) ≈ -1496 ± 30 kJ/mol

SbCl3 + 3 Na -> Sb + 3 NaCl   -203 ± 3 kcal/mol
AgBr + KBr: no products of lower energy found
EuSe + K2Se: no products of lower energy found
BN + EuN -> EuBN2   0 ± 3 kcal/mol
3 IrF4 + 2 U -> 2 Ir + IrF3 + U2F9   -617 ± 8 kcal/mol
CaS + Ga: no products of lower energy found

6 Tl2Te + 4 Sm -> 11 Tl + Sm3Te4 + SmTlTe2   -12.57 ± 0.8 eV
Al2Te3 + Ag2Te -> 2 AgAlTe2   -0.45 ± 0.2 eV